## Crystal structures (computed, ±1.2 kcal/mol per atom)

Li3NbO4
Space group Cm (No. 8), 16 atoms in the conventional cell
Cell: a = 5.788 Å, b = 5.786 Å, c = 5.199 Å, β = 123.73 °
Li ×4 at 0.0011 0.2521 0.4997; neighbours 6 O at 2.01–2.22 Å
Li ×2 at 0.9508 0.5000 0.9184; neighbours 5 O at 1.99–2.12 Å
Nb ×2 at 0.4856 0.5000 0.0140; neighbours 6 O at 1.87–2.15 Å
O ×2 at 0.3035 0.5000 0.5828; neighbours 1 Nb at 1.87 Å, 4 Li at 2.04–2.11 Å
O ×2 at 0.7387 0.5000 0.4595; neighbours 1 Nb at 1.93 Å, 5 Li at 1.99–2.09 Å
O ×4 at 0.7578 0.2480 0.0126; neighbours 2 Nb at 1.95–2.15 Å, 4 Li at 2.05–2.22 Å
Volume 72.4 Å³ per formula unit, formation energy -478 kcal/mol

Mo4Fe2C
Space group Fd-3m (No. 227), 112 atoms in the conventional cell, origin choice 2
Cell: a = 11.293 Å
Fe ×32 at 0.7078 0.0422 0.0422; neighbours 9 Mo at 2.44–2.89 Å, 3 Fe at 2.64 Å
Mo ×16 at 0.2500 0.7500 0.0000; neighbours 6 Fe at 2.44 Å, 6 Mo at 2.90 Å
Mo ×48 at 0.3750 0.8750 0.1857; neighbours 2 C at 2.12 Å, 4 Fe at 2.68–2.89 Å, 10 Mo at 2.90–3.02 Å
C ×16 at 0.5000 0.7500 0.2500; neighbours 6 Mo at 2.12 Å
Volume 90.0 Å³ per formula unit, formation energy -1 kcal/mol

MgCd2Bi2O6
Space group R3 (No. 146), 33 atoms in the conventional cell
Cell: a = 5.698 Å, c = 17.502 Å
Mg ×3 at 0.6667 0.3333 0.5823; neighbours 3 O at 1.92 Å
Cd ×3 at 0.0000 0.0000 0.4831; neighbours 6 O at 2.29–2.42 Å
Cd ×3 at 0.0000 0.0000 0.6595; neighbours 6 O at 2.29–2.43 Å
Bi ×3 at 0.6667 0.3333 0.3666; neighbours 3 O at 2.12 Å
Bi ×3 at 0.3333 0.6667 0.5124; neighbours 6 O at 2.31–2.42 Å
O ×9 at 0.0134 0.6562 0.4195; neighbours 2 Bi at 2.12–2.42 Å, 2 Cd at 2.29–2.43 Å
O ×9 at 0.3171 0.0116 0.5769; neighbours 1 Mg at 1.92 Å, 2 Cd at 2.29–2.42 Å, 1 Bi at 2.31 Å
Volume 164.0 Å³ per formula unit, formation energy -356 kcal/mol